Lowest-energy products of mixtures of solids, 0 K (computed, from a machine-learned potential)

CsBr + Cu: no products of lower energy found
3 PdF4 + 4 Ho ⟶ 3 Pd + 4 HoF3   -1236 ± 9 kcal/mol
CrF3 + AsF5: no products of lower energy found
3 Y2S3 + La2S3 ⟶ 2 LaY3S6   -9 ± 11 kcal/mol
TmI3 + TaI5: no products of lower energy found
AcI3 + Pd: no products of lower energy found
Ho2S3 + Ag: no products of lower energy found
7 HgI2 + 14 Ag ⟶ Ag2Hg5 + 12 AgI + Hg2I2   -34 ± 16 kcal/mol

Hf3N4 + TmN: no products of lower energy found

ScBr3 + Ag: no products of lower energy found

TlCl3 + WCl6: no products of lower energy found

Sb2Se3 + 3 Pd → PdSe + 2 PdSbSe
Formation energies (kcal/mol): Sb2Se3 -32.1; Pd 0.0; PdSe -17.9; PdSbSe -32.6.
ΔE = 1×(-17.9) + 2×(-32.6) − 1×(-32.1) − 3×(0.0) ≈ -51 ± 7 kcal/mol

Rh2S3 + US3: no products of lower energy found

SrO + W: no products of lower energy found

Ac2S3 + Mg: no products of lower energy found
Nd2Se3 + MoSe2: no products of lower energy found
Tl2O + Sr → 2 Tl + SrO   −103 ± 1.8 kcal/mol
SiF4 + Hg2F2: no products of lower energy found
LaI3 + Tl: no products of lower energy found
Li2S + Lu: no products of lower energy found

5 AsCl3 + 3 Pa -> 5 As + 3 PaCl5   −463 ± 10 kcal/mol
ThO2 + In: no products of lower energy found
LiCl + Co: no products of lower energy found